## Relaxed crystal structure (computed, machine-learned potential, ±0.03 eV/atom)

Ba2MgCu2O4
Space group C2/m (No. 12), 18 atoms in the conventional cell
Cell: a = 17.443 Å, b = 3.331 Å, c = 4.648 Å, β = 92.89 °
Ba ×4 at 0.1726 0.5000 0.2323; neighbours 7 O at 2.54–2.90 Å
Mg ×2 at 0.5000 0.0000 0.0000; neighbours 4 O at 2.11 Å
Cu ×4 at 0.4262 0.5000 0.3284; neighbours 3 O at 1.89–2.06 Å
O ×4 at 0.1816 0.0000 0.7434; neighbours 1 Cu at 1.89 Å, 5 Ba at 2.54–2.90 Å
O ×4 at 0.0403 0.0000 0.2399; neighbours 2 Cu at 2.05 Å, 2 Mg at 2.11 Å, 2 Ba at 2.85 Å
Volume 134.9 Å³ per formula unit, formation energy -1.844 eV/atom